## Crystal structures (calculated, machine-learned potential, ±3 kJ/mol per atom)

V4Ge13O36
Space group P2 (No. 3), 53 atoms in the conventional cell
Cell: a = 4.424 Å, b = 2.851 Å, c = 42.306 Å, β = 92.49 °
V ×2 at 0.1392 0.9911 0.8616; neighbours 5 O at 1.68–2.00 Å, 2 V at 2.85 Å
V ×2 at 0.2344 0.5137 0.9592; neighbours 5 O at 1.57–2.04 Å, 2 V at 2.85 Å
Ge ×2 at 0.8930 0.9953 0.2421; neighbours 6 O at 1.86–1.91 Å, 2 Ge at 2.85 Å
Ge ×2 at 0.9356 0.9953 0.3453; neighbours 6 O at 1.86–1.90 Å, 2 Ge at 2.85 Å
Ge ×2 at 0.9785 0.9948 0.4484; neighbours 6 O at 1.87–1.90 Å, 2 Ge at 2.85 Å
Ge ×2 at 0.3709 0.4970 0.1903; neighbours 6 O at 1.85–1.91 Å, 2 Ge at 2.85 Å
Ge ×2 at 0.4139 0.4954 0.2937; neighbours 6 O at 1.87–1.90 Å, 2 Ge at 2.85 Å
Ge ×1 at 0.5000 0.4945 0.5000; neighbours 6 O at 1.87–1.90 Å, 2 Ge at 2.85 Å
Ge ×2 at 0.4570 0.4950 0.3969; neighbours 6 O at 1.87–1.90 Å, 2 Ge at 2.85 Å
O ×2 at 0.0062 0.0146 0.9496; neighbours 2 V at 1.78 Å
O ×2 at 0.3533 0.0139 0.9920; neighbours 1 O at 1.44 Å, 2 V at 2.04 Å
O ×2 at 0.5745 0.9956 0.2103; neighbours 3 Ge at 1.86–1.91 Å
O ×2 at 0.6141 0.9954 0.3140; neighbours 3 Ge at 1.87–1.90 Å
O ×2 at 0.2136 0.9954 0.2736; neighbours 3 Ge at 1.87–1.90 Å
O ×2 at 0.6564 0.9949 0.4172; neighbours 3 Ge at 1.87–1.90 Å
O ×2 at 0.2576 0.9951 0.3766; neighbours 3 Ge at 1.87–1.90 Å
O ×2 at 0.6993 0.9945 0.5203; neighbours 3 Ge at 1.87–1.90 Å
O ×2 at 0.8452 0.9962 0.8286; neighbours 1 V at 1.87 Å, 2 Ge at 1.87 Å
O ×2 at 0.6198 0.4903 0.1562; neighbours 1 Ge at 1.85 Å, 2 V at 1.95 Å
O ×2 at 0.5001 0.5126 0.0643; neighbours 1 V at 1.57 Å
O ×2 at 0.7082 0.4953 0.2622; neighbours 3 Ge at 1.87–1.90 Å
O ×2 at 0.7529 0.4952 0.3656; neighbours 3 Ge at 1.87–1.90 Å
O ×2 at 0.7962 0.4947 0.4688; neighbours 3 Ge at 1.87–1.90 Å
O ×2 at 0.9855 0.5643 0.1149; neighbours 2 V at 1.68–2.00 Å
O ×2 at 0.8817 0.4944 0.6749; neighbours 3 Ge at 1.86–1.90 Å
O ×2 at 0.0784 0.4953 0.2222; neighbours 3 Ge at 1.86–1.91 Å
O ×2 at 0.8392 0.4944 0.5719; neighbours 3 Ge at 1.87–1.90 Å
Volume 533.2 Å³ per formula unit, formation energy -10181 kJ/mol

---

VGe2O6
Space group P2_1/c (No. 14), 36 atoms in the conventional cell
Cell: a = 9.487 Å, b = 8.690 Å, c = 5.478 Å, β = 103.37 °
V ×4 at 0.7502 0.6503 0.5001; neighbours 6 O at 1.74–2.09 Å
Ge ×4 at 0.5472 0.3404 0.3144; neighbours 4 O at 1.72–1.77 Å
Ge ×4 at 0.9566 0.1648 0.2175; neighbours 4 O at 1.72–1.76 Å
O ×4 at 0.6218 0.2433 0.1006; neighbours 2 Ge at 1.72 Å
O ×4 at 0.6037 0.5296 0.3165; neighbours 1 Ge at 1.73 Å, 1 V at 1.84 Å
O ×4 at 0.6440 0.8205 0.2561; neighbours 1 Ge at 1.77 Å, 2 V at 1.92–2.09 Å
O ×4 at 0.8879 0.2106 0.4729; neighbours 2 Ge at 1.72 Å
O ×4 at 0.8549 0.6729 0.2113; neighbours 1 Ge at 1.74 Å, 2 V at 2.04–2.06 Å
O ×4 at 0.8866 0.9791 0.1347; neighbours 1 V at 1.74 Å, 1 Ge at 1.76 Å
Volume 109.8 Å³ per formula unit, formation energy -1789 kJ/mol

---

V4Ge13O36
Space group P-1 (No. 2), 53 atoms in the conventional cell
Cell: a = 2.855 Å, b = 4.406 Å, c = 40.500 Å, α = 88.58 °, β = 89.84 °, γ = 89.89 °
V ×2 at 0.5909 0.4287 0.8817; neighbours 6 O at 1.67–2.19 Å, 2 V at 2.86 Å
V ×2 at 0.0029 0.9849 0.9465; neighbours 6 O at 1.57–2.49 Å, 2 V at 2.86 Å
Ge ×2 at 0.5108 0.5617 0.2304; neighbours 6 O at 1.87–1.90 Å, 2 Ge at 2.86 Å
Ge ×2 at 0.5065 0.5371 0.3383; neighbours 6 O at 1.87–1.90 Å, 2 Ge at 2.86 Å
Ge ×2 at 0.5022 0.5124 0.4461; neighbours 6 O at 1.87–1.90 Å, 2 Ge at 2.86 Å
Ge ×2 at 0.0118 0.0770 0.1765; neighbours 6 O at 1.85–1.95 Å, 2 Ge at 2.86 Å
Ge ×2 at 0.0087 0.0496 0.2843; neighbours 6 O at 1.87–1.90 Å, 2 Ge at 2.86 Å
Ge ×1 at 0.0000 0.0000 0.5000; neighbours 6 O at 1.87–1.90 Å, 2 Ge at 2.86 Å
Ge ×2 at 0.0044 0.0248 0.3922; neighbours 6 O at 1.87–1.90 Å, 2 Ge at 2.86 Å
O ×2 at 0.4959 0.1721 0.9150; neighbours 3 V at 1.76–2.09 Å
O ×2 at 0.5019 0.7592 0.9567; neighbours 2 V at 1.78 Å
O ×2 at 0.5106 0.2688 0.1554; neighbours 2 Ge at 1.85 Å, 1 V at 2.01 Å
O ×2 at 0.5094 0.2471 0.2633; neighbours 3 Ge at 1.87–1.90 Å
O ×2 at 0.5080 0.8522 0.3054; neighbours 3 Ge at 1.87–1.90 Å
O ×2 at 0.5051 0.2218 0.3711; neighbours 3 Ge at 1.87–1.90 Å
O ×2 at 0.5037 0.8279 0.4133; neighbours 3 Ge at 1.87–1.90 Å
O ×2 at 0.5007 0.1969 0.4789; neighbours 3 Ge at 1.87–1.90 Å
O ×2 at 0.4876 0.1290 0.8029; neighbours 3 Ge at 1.87–1.89 Å
O ×2 at 0.9961 0.3530 0.1019; neighbours 3 V at 1.67–2.49 Å
O ×2 at 1.0000 0.2404 0.9730; neighbours 1 V at 1.57 Å
O ×2 at 0.0114 0.3715 0.2096; neighbours 3 Ge at 1.87–1.89 Å
O ×2 at 0.0075 0.3496 0.3172; neighbours 3 Ge at 1.87–1.90 Å
O ×2 at 0.0032 0.3252 0.4250; neighbours 3 Ge at 1.87–1.90 Å
O ×2 at 0.0127 0.7763 0.1421; neighbours 2 V at 1.75–2.19 Å, 1 Ge at 1.95 Å
O ×2 at 0.9945 0.2755 0.6406; neighbours 3 Ge at 1.87–1.90 Å
O ×2 at 0.0099 0.7502 0.2514; neighbours 3 Ge at 1.87–1.90 Å
O ×2 at 0.9988 0.3005 0.5328; neighbours 3 Ge at 1.87–1.90 Å
Volume 509.3 Å³ per formula unit, formation energy -10514 kJ/mol

---

Zn3V2Ge3O12
Space group C2/c (No. 15), 160 atoms in the conventional cell
Cell: a = 11.981 Å, b = 17.149 Å, c = 10.185 Å, β = 123.07 °
V ×4 at 0.5000 0.5000 0.5000; neighbours 6 O at 1.97–2.02 Å
V ×4 at 0.0000 0.5000 0.0000; neighbours 6 O at 1.92–2.06 Å
V ×4 at 0.7500 0.2500 0.5000; neighbours 6 O at 1.98–2.02 Å
V ×4 at 0.7500 0.7500 0.5000; neighbours 6 O at 1.99 Å
Zn ×8 at 0.1162 0.6942 0.1597; neighbours 5 O at 2.02–2.25 Å
Zn ×8 at 0.6722 0.5685 0.3706; neighbours 5 O at 2.11–2.33 Å
Zn ×4 at 0.0000 0.5965 0.7500; neighbours 4 O at 2.01–2.08 Å
Zn ×4 at 0.0000 0.8667 0.2500; neighbours 4 O at 2.11–2.16 Å
Ge ×8 at 0.7440 0.3772 0.2343; neighbours 4 O at 1.74–1.77 Å
Ge ×8 at 0.0544 0.8115 0.6077; neighbours 4 O at 1.74–1.76 Å
Ge ×8 at 0.1884 0.4371 0.8652; neighbours 4 O at 1.73–1.78 Å
O ×8 at 0.8074 0.1976 0.2022; neighbours 1 Ge at 1.74 Å, 1 V at 1.99 Å, 1 Zn at 2.09 Å
O ×8 at 0.0901 0.5971 0.6321; neighbours 1 Ge at 1.74 Å, 1 Zn at 2.01 Å, 1 V at 2.04 Å
O ×8 at 0.9121 0.8036 0.0388; neighbours 1 Ge at 1.75 Å, 1 V at 1.98 Å, 1 Zn at 2.11 Å
O ×8 at 0.9823 0.0924 0.3674; neighbours 1 Ge at 1.76 Å, 1 V at 2.02 Å, 2 Zn at 2.14–2.29 Å
O ×8 at 0.0952 0.5021 0.8979; neighbours 1 Ge at 1.73 Å, 1 V at 1.92 Å, 1 Zn at 2.08 Å
O ×8 at 0.3839 0.4420 0.3003; neighbours 1 Ge at 1.77 Å, 1 V at 1.99 Å, 1 Zn at 2.16 Å
O ×8 at 0.9345 0.7381 0.5497; neighbours 1 Ge at 1.75 Å, 1 V at 1.99 Å, 1 Zn at 2.02 Å
O ×8 at 0.6548 0.4732 0.4895; neighbours 1 Ge at 1.75 Å, 1 V at 1.97 Å, 1 Zn at 2.11 Å
O ×8 at 0.1557 0.5653 0.1727; neighbours 1 Ge at 1.78 Å, 1 V at 2.06 Å, 2 Zn at 2.25–2.33 Å
O ×8 at 0.1870 0.7983 0.2897; neighbours 1 Ge at 1.74 Å, 1 V at 2.02 Å, 1 Zn at 2.11 Å
O ×8 at 0.1441 0.6598 0.3686; neighbours 1 Ge at 1.75 Å, 1 V at 1.98 Å, 1 Zn at 2.05 Å
O ×8 at 0.7542 0.6413 0.5703; neighbours 1 Ge at 1.77 Å, 1 V at 1.99 Å, 1 Zn at 2.12 Å
Volume 219.2 Å³ per formula unit, formation energy -3927 kJ/mol

---

ZnVGe2O6
Space group P2_1/c (No. 14), 40 atoms in the conventional cell
Cell: a = 9.691 Å, b = 9.133 Å, c = 5.383 Å, β = 103.56 °
V ×4 at 0.7469 0.3397 0.9649; neighbours 6 O at 2.09–2.18 Å
Zn ×4 at 0.7425 0.5061 0.4557; neighbours 5 O at 1.97–2.32 Å
Ge ×4 at 0.5598 0.6625 0.8239; neighbours 4 O at 1.71–1.79 Å
Ge ×4 at 0.9536 0.6576 0.2547; neighbours 4 O at 1.71–1.77 Å
O ×4 at 0.8828 0.7152 0.5137; neighbours 2 Ge at 1.76 Å, 1 Zn at 2.32 Å
O ×4 at 0.6126 0.6834 0.1632; neighbours 2 Ge at 1.79 Å
O ×4 at 0.8729 0.0106 0.7112; neighbours 1 Ge at 1.71 Å, 1 Zn at 2.03 Å, 1 V at 2.09 Å
O ×4 at 0.6405 0.9881 0.2319; neighbours 1 Ge at 1.71 Å, 1 Zn at 1.97 Å, 1 V at 2.12 Å
O ×4 at 0.3747 0.6617 0.7506; neighbours 1 Ge at 1.74 Å, 1 Zn at 2.07 Å, 2 V at 2.14–2.18 Å
O ×4 at 0.1372 0.6609 0.3204; neighbours 1 Ge at 1.73 Å, 2 V at 2.10–2.16 Å, 1 Zn at 2.12 Å
Volume 115.8 Å³ per formula unit, formation energy -1932 kJ/mol

---

ZnVGe2O6
Space group C2/c (No. 15), 40 atoms in the conventional cell
Cell: a = 9.716 Å, b = 9.064 Å, c = 5.151 Å, β = 101.27 °
V ×4 at 0.0000 0.9128 0.7500; neighbours 6 O at 2.10–2.15 Å
Zn ×4 at 0.0000 0.2709 0.7500; neighbours 6 O at 2.00–2.27 Å
Ge ×8 at 0.8025 0.5942 0.7175; neighbours 4 O at 1.71–1.79 Å
O ×8 at 0.8600 0.4336 0.9113; neighbours 2 Ge at 1.79 Å, 1 Zn at 2.27 Å
O ×8 at 0.8842 0.2571 0.3848; neighbours 1 Ge at 1.71 Å, 1 Zn at 2.00 Å, 1 V at 2.10 Å
O ×8 at 0.6202 0.5936 0.6391; neighbours 1 Ge at 1.74 Å, 2 V at 2.11–2.15 Å, 1 Zn at 2.13 Å
Volume 111.2 Å³ per formula unit, formation energy -1939 kJ/mol